Crystal structures (calculated, from a machine-learned potential, ±0.03 eV per atom)

### FeBi25O39
Space group P1 (No. 1), 65 atoms in the conventional cell
Cell: a = 8.787 Å, b = 8.823 Å, c = 14.262 Å, α = 90.49 °, β = 90.35 °, γ = 109.77 °
Fe: neighbours 4 O at 1.87–1.89 Å
Bi: neighbours 3 to 5 O at 2.05–2.81 Å
O: neighbours 3 to 4 Bi at 2.05–2.81 Å, 0 to 1 Fe at 1.87–1.89 Å
Volume 1040.5 Å³ per formula unit, formation energy -78.49 eV per formula unit

---

### FeBi25O40
Space group P23 (No. 195), 66 atoms in the conventional cell
Cell: a = 10.148 Å
Fe ×1; neighbours 4 O at 1.89 Å
Bi ×12; neighbours 5 O at 2.08–2.60 Å
Bi ×12; neighbours 5 O at 2.05–2.60 Å
Bi ×1; neighbours 4 O at 1.98 Å
O ×12; neighbours 3 Bi at 2.08–2.58 Å
O ×4; neighbours 1 Fe at 1.89 Å, 3 Bi at 2.53 Å
O ×12; neighbours 3 Bi at 2.05–2.60 Å
O ×4; neighbours 3 Bi at 2.21 Å
O ×4; neighbours 3 Bi at 2.22 Å
O ×4; neighbours 4 Bi at 1.98–2.60 Å
Volume 1045.1 Å³ per formula unit, formation energy -78.51 eV per formula unit